# Crystal structures (computed, machine-learned potential, ±5 kJ/mol per atom)

K4NiN6O12
Space group R-3 (No. 148), 69 atoms in the conventional cell
Cell: a = 7.357 Å, c = 22.401 Å
K ×6 at 0.0000 0.0000 0.1892; neighbours 9 O at 2.81 Å
K ×6 at 0.3333 0.6667 0.2868; neighbours 9 O at 2.81–3.08 Å
Ni ×3 at 0.6667 0.3333 0.3333; neighbours 6 N at 2.08 Å
N ×18 at 0.4052 0.2104 0.2780; neighbours 2 O at 1.24 Å, 1 Ni at 2.08 Å
O ×18 at 0.3919 0.3109 0.2350; neighbours 1 N at 1.25 Å, 3 K at 2.81–3.08 Å
O ×18 at 0.9023 0.5947 0.0486; neighbours 1 N at 1.24 Å, 3 K at 2.81–2.94 Å
Volume 350.0 Å³ per formula unit, formation energy -1870 kJ/mol

MnIr2Ga
Space group P4/mmm (No. 123), 4 atoms in the conventional cell
Cell: a = 3.029 Å, c = 6.025 Å
Mn ×1 at 0.0000 0.0000 0.5000; neighbours 8 Ir at 2.64 Å, 2 Ga at 3.01 Å, 4 Mn at 3.03 Å
Ga ×1 at 0.0000 0.0000 0.0000; neighbours 8 Ir at 2.60 Å, 2 Mn at 3.01 Å, 4 Ga at 3.03 Å
Ir ×2 at 0.5000 0.5000 0.2444; neighbours 4 Ga at 2.60 Å, 4 Mn at 2.64 Å, 6 Ir at 2.94–3.08 Å
Volume 55.3 Å³ per formula unit, formation energy -158 kJ/mol

Fe5OF11
Space group P1 (No. 1), 17 atoms in the conventional cell
Cell: a = 5.204 Å, b = 5.547 Å, c = 8.189 Å, α = 88.04 °, β = 86.74 °, γ = 69.39 °
Fe ×1 at 0.9771 0.4104 0.3790; neighbours 1 O at 1.82 Å, 5 F at 1.89–2.25 Å
Fe ×1 at 0.5362 0.2403 0.1464; neighbours 6 F at 1.93–2.24 Å
Fe ×1 at 0.9895 0.8597 0.6597; neighbours 1 O at 1.87 Å, 5 F at 1.95–2.00 Å
Fe ×1 at 0.5131 0.7635 0.8496; neighbours 6 F at 1.89–1.98 Å
Fe ×1 at 0.2418 0.8127 0.2789; neighbours 5 F at 1.96–2.28 Å, 1 O at 2.08 Å
O ×1 at 0.0041 0.7018 0.4589; neighbours 3 Fe at 1.82–2.08 Å
F ×1 at 0.9245 0.1117 0.2189; neighbours 3 Fe at 1.96–2.25 Å
F ×1 at 0.9392 0.1970 0.5569; neighbours 2 Fe at 1.89–1.96 Å
F ×1 at 0.9029 0.5975 0.7926; neighbours 2 Fe at 1.95 Å
F ×1 at 0.3969 0.6859 0.6448; neighbours 2 Fe at 1.93–2.00 Å
F ×1 at 0.5336 0.4485 0.9528; neighbours 2 Fe at 1.89–1.93 Å
F ×1 at 0.3517 0.1253 0.3524; neighbours 3 Fe at 2.04–2.12 Å
F ×1 at 0.6056 0.0350 0.7384; neighbours 2 Fe at 1.92–1.97 Å
F ×1 at 0.5008 0.9059 0.0695; neighbours 3 Fe at 1.98–2.28 Å
F ×1 at 0.5967 0.5313 0.3094; neighbours 3 Fe at 1.97–2.24 Å
F ×1 at 0.1336 0.5156 0.1731; neighbours 3 Fe at 1.99–2.14 Å
F ×1 at 0.1199 0.9523 0.8631; neighbours 2 Fe at 1.94–1.98 Å
Volume 220.9 Å³ per formula unit, formation energy -3873 kJ/mol

* * *

# Crystal structure (±1.2 kcal/mol per atom)

### La2BiN
Space group P4/nmm (No. 129), 8 atoms in the conventional cell, origin choice 2
Cell: a = 4.788 Å, c = 9.449 Å
La ×2 at 0.7500 0.2500 0.0000; neighbours 4 N at 2.53 Å, 4 La at 3.39 Å, 4 Bi at 3.71 Å
La ×2 at 0.7500 0.7500 0.6708; neighbours 1 N at 2.28 Å, 5 Bi at 3.40–3.50 Å
Bi ×2 at 0.7500 0.7500 0.3003; neighbours 9 La at 3.40–3.71 Å
N ×2 at 0.7500 0.7500 0.9121; neighbours 5 La at 2.28–2.53 Å
Volume 108.3 Å³ per formula unit, formation energy -127 kcal/mol